# Relaxed crystal structure (calculated, machine-learned potential, ±0.05 eV per atom)

### Pd3N
Space group P1 (No. 1), 8 atoms in the conventional cell
Cell: a = 4.016 Å, b = 4.905 Å, c = 6.125 Å, α = 106.47 °, β = 90.33 °, γ = 111.72 °
Pd ×1; neighbours 2 N at 1.91–2.14 Å
Pd ×1; neighbours 1 N at 2.02 Å
Pd ×1; neighbours 2 N at 2.00–2.02 Å
Pd ×1; neighbours 2 N at 1.91–2.17 Å
Pd ×1; neighbours 2 N at 1.91–2.07 Å
Pd ×1; neighbours 1 N at 1.92 Å
N ×1; neighbours 4 Pd at 1.91 Å
N ×1; neighbours 6 Pd at 2.00–2.17 Å
Volume 53.3 Å³ per formula unit, formation energy 1.72 eV per formula unit